Polymorphs of CaCo2O4 (calculated, from a machine-learned potential, ±1.1 kcal/mol)

a) Imma, 79.9 Å³ per formula unit, relative energy 49.5 kcal/mol; a = 6.142 Å, b = 6.148 Å, c = 8.461 Å
   Ca: 6 O at 2.24 Å
   Co: 4 to 6 O at 1.88–2.14 Å
   O: 2 to 3 Co at 1.88–2.14 Å, 1 to 2 Ca at 2.24 Å

b) Pmmn, 74.2 Å³ per formula unit, relative energy 0.0 kcal/mol; a = 5.637 Å, b = 10.763 Å, c = 4.891 Å
   Ca: 6 O at 2.25–2.38 Å
   Co: 6 O at 1.89–1.94 Å
   O: 3 Co at 1.89–1.94 Å, 1 to 2 Ca at 2.25–2.38 Å

c) Cm, 77.2 Å³ per formula unit, relative energy 33.4 kcal/mol; a = 11.008 Å, b = 5.832 Å, c = 19.842 Å, β = 104.1 °
   Ca: 6 to 7 O at 2.06–3.09 Å
   Co: 4 to 6 O at 1.81–2.19 Å
   O: 2 to 3 Co at 1.81–2.19 Å, 0 to 3 Ca at 2.06–3.09 Å

d) Cmcm, 71.6 Å³ per formula unit, relative energy 28.8 kcal/mol; a = 3.067 Å, b = 9.760 Å, c = 9.572 Å
   Ca: 9 O at 2.33–3.12 Å
   Co: 6 O at 1.85–2.12 Å
   O: 2 to 4 Co at 1.85–2.12 Å, 2 to 3 Ca at 2.33–3.12 Å